# Relaxed crystal structures (computed, from a machine-learned potential, ±0.07 eV per atom)

K2UMo2HO10
Space group P2_1/c (No. 14), 64 atoms in the conventional cell
Cell: a = 7.619 Å, b = 10.782 Å, c = 13.265 Å, β = 97.57 °
K ×4 at 0.0732 0.1620 0.4139; neighbours 6 O at 2.61–2.89 Å
K ×4 at 0.7519 0.0744 0.1299; neighbours 7 O at 2.71–3.09 Å
U ×4 at 0.5365 0.2495 0.3575; neighbours 7 O at 1.81–2.40 Å
Mo ×4 at 0.4934 0.4019 0.0960; neighbours 5 O at 1.71–2.35 Å
Mo ×4 at 0.7716 0.5565 0.3537; neighbours 4 O at 1.73–1.82 Å
H ×4 at 0.9845 0.3061 0.1992
O ×4 at 0.5934 0.2758 0.0354; neighbours 1 Mo at 1.80 Å, 1 U at 2.36 Å, 1 K at 2.71 Å
O ×4 at 0.1052 0.1422 0.0524; neighbours 1 Mo at 1.73 Å, 2 K at 2.79–3.09 Å
O ×4 at 0.2678 0.3950 0.0889; neighbours 1 Mo at 1.71 Å, 1 K at 2.66 Å
O ×4 at 0.5744 0.5607 0.0792; neighbours 2 Mo at 1.84–2.35 Å, 1 U at 2.40 Å, 1 K at 2.89 Å
O ×4 at 0.6717 0.8234 0.1286; neighbours 1 U at 1.81 Å, 2 K at 2.72–2.77 Å
O ×4 at 0.7389 0.1714 0.3379; neighbours 1 U at 1.81 Å, 2 K at 2.61–2.96 Å
O ×4 at 0.5744 0.3824 0.2262; neighbours 1 Mo at 1.77 Å, 1 U at 2.30 Å
O ×4 at 0.6888 0.4246 0.4195; neighbours 1 Mo at 1.82 Å, 1 U at 2.31 Å, 1 K at 2.77 Å
O ×4 at 0.5926 0.6498 0.2897; neighbours 1 Mo at 1.81 Å, 1 U at 2.33 Å, 1 K at 3.07 Å
O ×4 at 0.9186 0.5182 0.2691; neighbours 1 Mo at 1.74 Å, 2 K at 2.75–2.89 Å
Volume 270.1 Å³ per formula unit, formation energy -34.60 eV per formula unit

Ca9La5Cl33
Space group P-1 (No. 2), 94 atoms in the conventional cell
Cell: a = 10.951 Å, b = 11.041 Å, c = 20.801 Å, α = 99.56 °, β = 100.60 °, γ = 108.80 °
Ca ×2 at 0.9174 0.2413 0.9309; neighbours 10 Cl at 2.89–3.57 Å
Ca ×2 at 0.3143 0.0840 0.9734; neighbours 9 Cl at 2.81–3.48 Å
Ca ×2 at 0.4666 0.0277 0.1946; neighbours 9 Cl at 2.79–3.27 Å
Ca ×2 at 0.8664 0.2645 0.3209; neighbours 9 Cl at 2.86–3.48 Å
Ca ×2 at 0.2249 0.1409 0.3844; neighbours 7 Cl at 2.73–3.03 Å
Ca ×2 at 0.6754 0.4008 0.5418; neighbours 10 Cl at 2.86–3.40 Å
Ca ×2 at 0.0656 0.2735 0.5554; neighbours 7 Cl at 2.77–3.20 Å
Ca ×2 at 0.7566 0.3443 0.1180; neighbours 7 Cl at 2.72–2.98 Å
Ca ×2 at 0.1250 0.2032 0.1568; neighbours 8 Cl at 2.77–3.11 Å
La ×2 at 0.3825 0.0452 0.5864; neighbours 9 Cl at 2.86–3.07 Å
La ×2 at 0.1762 0.1356 0.7614; neighbours 9 Cl at 2.84–3.03 Å
La ×2 at 0.8687 0.3536 0.7350; neighbours 8 Cl at 2.77–3.02 Å
La ×2 at 0.6348 0.4535 0.9298; neighbours 8 Cl at 2.84–2.96 Å
La ×2 at 0.4728 0.5466 0.6817; neighbours 8 Cl at 2.82–2.92 Å
Cl ×2 at 0.7795 0.1340 0.7900; neighbours 1 La at 2.82 Å, 2 Ca at 2.82–2.89 Å
Cl ×2 at 0.9379 0.1338 0.6630; neighbours 2 Ca at 2.87–3.20 Å, 2 La at 3.00–3.02 Å
Cl ×2 at 0.6365 0.1944 0.9177; neighbours 1 La at 2.84 Å, 2 Ca at 2.84–2.90 Å
Cl ×2 at 0.7301 0.0570 0.1956; neighbours 3 Ca at 2.79–3.48 Å, 1 La at 2.84 Å
Cl ×2 at 0.1473 0.9730 0.6344; neighbours 2 La at 2.84–2.86 Å, 1 Ca at 2.89 Å
Cl ×2 at 0.0555 0.0713 0.8760; neighbours 3 Ca at 2.92–3.11 Å, 1 La at 3.01 Å
Cl ×2 at 0.6621 0.1998 0.6235; neighbours 2 La at 2.77–2.86 Å, 1 Ca at 3.00 Å
Cl ×2 at 0.4502 0.1809 0.7367; neighbours 2 La at 3.03–3.07 Å, 1 Ca at 3.19 Å
Cl ×2 at 0.8010 0.2184 0.4932; neighbours 2 Ca at 2.77–2.93 Å, 1 La at 2.94 Å
Cl ×2 at 0.6019 0.1366 0.3322; neighbours 2 Ca at 2.83–2.86 Å, 1 La at 2.86 Å
Cl ×2 at 0.4558 0.1056 0.4606; neighbours 2 Ca at 2.90–3.30 Å, 2 La at 2.98 Å
Cl ×2 at 0.1562 0.0806 0.4984; neighbours 2 Ca at 2.74–2.81 Å, 1 La at 2.97 Å
Cl ×2 at 0.3634 0.2683 0.8901; neighbours 1 Ca at 2.87 Å, 2 La at 2.87 Å
Cl ×2 at 0.8803 0.1709 0.0562; neighbours 4 Ca at 2.81–2.96 Å
Cl ×2 at 0.8397 0.4442 0.8647; neighbours 2 La at 2.83–2.85 Å, 1 Ca at 3.07 Å
Cl ×2 at 0.5513 0.1077 0.0706; neighbours 4 Ca at 2.72–3.07 Å
Cl ×2 at 0.9848 0.4506 0.6346; neighbours 3 Ca at 2.81–3.40 Å, 1 La at 2.82 Å
Cl ×2 at 0.2486 0.0502 0.0961; neighbours 4 Ca at 2.77–3.04 Å
Cl ×2 at 0.4325 0.3194 0.5831; neighbours 2 La at 2.82–2.91 Å, 1 Ca at 2.86 Å
Cl ×2 at 0.9742 0.3621 0.2122; neighbours 3 Ca at 2.72–3.00 Å, 1 La at 2.95 Å
Cl ×2 at 0.3386 0.1909 0.2650; neighbours 1 La at 2.85 Å, 3 Ca at 2.98–3.03 Å
Cl ×2 at 0.6658 0.3364 0.2344; neighbours 3 Ca at 2.78–3.27 Å, 1 La at 2.92 Å
Cl ×2 at 0.0388 0.1304 0.2727; neighbours 3 Ca at 2.75–2.96 Å, 1 La at 2.98 Å
Cl ×2 at 0.2418 0.3318 0.6844; neighbours 1 Ca at 2.84 Å, 2 La at 2.87–2.89 Å
Cl ×2 at 0.7286 0.5173 0.6872; neighbours 2 La at 2.90 Å, 1 Ca at 2.95 Å
Cl ×2 at 0.1121 0.3667 0.8199; neighbours 2 La at 2.86–2.99 Å, 2 Ca at 2.98–3.57 Å
Cl ×2 at 0.7467 0.4609 0.4211; neighbours 1 La at 2.88 Å, 3 Ca at 2.88–3.48 Å
Cl ×2 at 0.6026 0.5709 0.8194; neighbours 2 La at 2.84–2.88 Å, 1 Ca at 3.10 Å
Cl ×2 at 0.4284 0.3806 0.4310; neighbours 3 Ca at 2.73–3.13 Å, 1 La at 2.88 Å
Cl ×2 at 0.8157 0.7226 0.9748; neighbours 1 La at 2.87 Å, 3 Ca at 3.07–3.11 Å
Cl ×2 at 0.4569 0.6006 0.9515; neighbours 2 Ca at 2.81–3.46 Å, 2 La at 2.91–2.96 Å
Cl ×2 at 0.1021 0.3275 0.4300; neighbours 4 Ca at 2.84–3.08 Å
Cl ×2 at 0.1362 0.5358 0.9736; neighbours 3 Ca at 2.73–3.21 Å, 1 La at 2.87 Å
Volume 1135.3 Å³ per formula unit, formation energy -127.74 eV per formula unit

Ta2O5
Space group C2 (No. 5), 42 atoms in the conventional cell
Cell: a = 38.629 Å, b = 3.830 Å, c = 3.904 Å, β = 90.57 °
Ta ×4 at 0.7155 0.9965 0.0499; neighbours 6 O at 1.81–2.18 Å
Ta ×4 at 0.5489 0.4929 0.0500; neighbours 6 O at 1.81–2.17 Å
Ta ×4 at 0.6177 0.9929 0.9502; neighbours 6 O at 1.81–2.17 Å
O ×4 at 0.6168 0.9924 0.4854; neighbours 2 Ta at 1.81–2.09 Å
O ×4 at 0.7284 0.4966 0.0032; neighbours 3 Ta at 1.99–2.18 Å
O ×4 at 0.5617 0.9929 0.0033; neighbours 3 Ta at 1.99–2.17 Å
O ×4 at 0.6049 0.4928 0.9969; neighbours 3 Ta at 1.99–2.17 Å
O ×4 at 0.6666 0.9948 0.0001; neighbours 2 Ta at 1.90 Å
O ×4 at 0.5498 0.4928 0.5148; neighbours 2 Ta at 1.81–2.09 Å
O ×2 at 0.5000 0.4928 0.0000; neighbours 2 Ta at 1.90 Å
O ×4 at 0.7164 0.9972 0.5147; neighbours 2 Ta at 1.81–2.09 Å
Volume 96.2 Å³ per formula unit, formation energy -21.32 eV per formula unit

W2TeSe3
Space group P3m1 (No. 156), 6 atoms in the conventional cell
Cell: a = 3.336 Å, c = 13.235 Å
Te ×1 at 0.0000 0.0000 0.3818; neighbours 3 W at 2.70 Å
W ×1 at 0.6667 0.3333 0.2393; neighbours 3 Se at 2.53 Å, 3 Te at 2.70 Å
W ×1 at 0.0000 0.0000 0.7545; neighbours 6 Se at 2.54 Å
Se ×1 at 0.6667 0.3333 0.6297; neighbours 3 W at 2.54 Å
Se ×1 at 0.6667 0.3333 0.8793; neighbours 3 W at 2.54 Å
Se ×1 at 0.0000 0.0000 0.1154; neighbours 3 W at 2.53 Å
Volume 127.5 Å³ per formula unit, formation energy -2.91 eV per formula unit

# Relaxed crystal structures (±1.2 kcal/mol per atom)

Tl2Ba2Sn3O10
Space group Pm (No. 6), 17 atoms in the conventional cell
Cell: a = 3.883 Å, b = 3.838 Å, c = 18.749 Å, β = 90.51 °
Ba ×1 at 0.7706 0.0000 0.7061
Ba ×1 at 0.2531 0.5000 0.2948
Tl ×1 at 0.3192 0.5000 0.5607
Tl ×1 at 0.8140 0.0000 0.4402
Sn ×1 at 0.7475 0.0000 0.1629
Sn ×1 at 0.2760 0.5000 0.8380
Sn ×1 at 0.7702 0.5000 0.9997
O ×1 at 0.7489 0.5000 0.1938
O ×1 at 0.7460 0.0000 0.3317
O ×1 at 0.2488 0.0000 0.1932
O ×1 at 0.1582 0.5000 0.4526
O ×1 at 0.2795 0.5000 0.9449
O ×1 at 0.7749 0.5000 0.8094
O ×1 at 0.2601 0.5000 0.6692
O ×1 at 0.2748 0.0000 0.8056
O ×1 at 0.6622 0.0000 0.5483
O ×1 at 0.7455 0.0000 0.0559
Volume 279.4 Å³ per formula unit, formation energy -685 kcal/mol

---

Mg6ZrSi
Space group Amm2 (No. 38), 16 atoms in the conventional cell
Cell: a = 4.823 Å, b = 6.371 Å, c = 10.790 Å
Mg ×4 at 0.5000 0.2512 0.0812
Mg ×2 at 0.5000 0.5000 0.8329
Mg ×4 at 0.0000 0.2537 0.9161
Mg ×2 at 0.0000 0.5000 0.6669
Zr ×2 at 0.5000 0.5000 0.3246
Si ×2 at 0.0000 0.5000 0.1811
Volume 165.8 Å³ per formula unit, formation energy 6 kcal/mol

---

Nb2CrB2
Space group P4/mbm (No. 127), 10 atoms in the conventional cell
Cell: a = 5.940 Å, c = 3.234 Å
Nb ×4 at 0.1804 0.6804 0.5000
Cr ×2 at 0.5000 0.5000 0.0000
B ×4 at 0.6104 0.1104 0.0000
Volume 57.0 Å³ per formula unit, formation energy -80 kcal/mol

---

MgNd4Rh4O12
Space group P1 (No. 1), 21 atoms in the conventional cell
Cell: a = 6.067 Å, b = 6.211 Å, c = 7.670 Å, α = 82.21 °, β = 80.19 °, γ = 74.83 °
Nd ×1 at 0.5477 0.4528 0.2320
Nd ×1 at 0.0679 0.1017 0.8486
Nd ×1 at 0.0478 0.9254 0.3014
Nd ×1 at 0.4602 0.5375 0.7105
Mg ×1 at 0.7215 0.0076 0.6972
Rh ×1 at 0.4697 0.9849 0.4776
Rh ×1 at 0.9778 0.4735 0.5050
Rh ×1 at 0.0051 0.5237 0.0076
Rh ×1 at 0.5037 0.9965 0.0092
O ×1 at 0.8005 0.7987 0.5221
O ×1 at 0.3592 0.7112 0.4412
O ×1 at 0.6550 0.2481 0.8853
O ×1 at 0.1761 0.1998 0.0857
O ×1 at 0.1201 0.1406 0.5107
O ×1 at 0.5921 0.2494 0.5167
O ×1 at 0.3245 0.7477 0.0826
O ×1 at 0.8384 0.8335 0.9253
O ×1 at 0.4279 0.9122 0.7580
O ×1 at 0.8904 0.5405 0.2634
O ×1 at 0.0990 0.4611 0.7448
O ×1 at 0.6027 0.0596 0.2250
Volume 273.6 Å³ per formula unit, formation energy -1044 kcal/mol

---

Ce2RhIn8
Space group P4/mmm (No. 123), 11 atoms in the conventional cell
Cell: a = 4.624 Å, c = 12.103 Å
Ce ×2 at 0.5000 0.5000 0.3076
In ×4 at 0.5000 0.0000 0.1206
In ×2 at 0.0000 0.0000 0.3067
In ×2 at 0.5000 0.0000 0.5000
Rh ×1 at 0.5000 0.5000 0.0000
Volume 258.8 Å³ per formula unit, formation energy -149 kcal/mol

---

CrO
Space group Pmmm (No. 47), 6 atoms in the conventional cell
Cell: a = 2.894 Å, b = 3.007 Å, c = 8.116 Å
Cr ×2 at 0.5000 0.5000 0.1716
Cr ×1 at 0.0000 0.0000 0.5000
O ×1 at 0.0000 0.5000 0.0000
O ×2 at 0.0000 0.5000 0.3376
Volume 23.5 Å³ per formula unit, formation energy -81 kcal/mol